Crystal structures (computed, machine-learned potential, ±1.2 kcal/mol per atom)

### Sc2Ir5NiB2
Space group P4/mbm (No. 127), 20 atoms in the conventional cell
Cell: a = 9.259 Å, c = 3.019 Å
Sc ×4 at 0.1765 0.6765 0.0000; neighbours 3 B at 2.59–2.84 Å, 10 Ir at 2.76–2.91 Å, 2 Sc at 3.02 Å, 2 Ni at 3.41 Å
Ni ×2 at 0.5000 0.5000 0.0000; neighbours 8 Ir at 2.57 Å, 2 Ni at 3.02 Å, 4 Sc at 3.41 Å
B ×4 at 0.6260 0.1260 0.0000; neighbours 6 Ir at 2.18–2.24 Å, 3 Sc at 2.59–2.84 Å
Ir ×8 at 0.7141 0.5691 0.5000; neighbours 2 B at 2.18 Å, 2 Ni at 2.57 Å, 6 Ir at 2.72–3.02 Å, 4 Sc at 2.82–2.91 Å
Ir ×2 at 0.0000 0.5000 0.5000; neighbours 4 B at 2.24 Å, 6 Ir at 2.72–3.02 Å, 4 Sc at 2.76 Å
Volume 129.4 Å³ per formula unit, formation energy -156 kcal/mol
Same arrangement of atoms: Sc2CoIr5B2, Sc2Ir5GaB2, Sc2TiIr5B2, Sc2CrRh5B2

### PrOs2Ir2B4
Space group P4_2 (No. 77), 18 atoms in the conventional cell
Cell: a = 7.572 Å, c = 3.981 Å
Pr ×2 at 0.0000 0.5000 0.2461; neighbours 12 B at 2.90–3.47 Å, 6 Ir at 3.16–3.66 Å, 6 Os at 3.19–3.73 Å, 2 Pr at 3.98 Å
B ×4 at 0.6610 0.2828 0.3613; neighbours 1 B at 1.81 Å, 1 Ir at 2.11 Å, 4 Os at 2.12–2.77 Å, 3 Pr at 2.90–3.47 Å
B ×4 at 0.8386 0.2222 0.6430; neighbours 1 B at 1.81 Å, 3 Ir at 2.12–2.18 Å, 1 Os at 2.13 Å, 3 Pr at 2.90–3.42 Å
Ir ×4 at 0.1538 0.8901 0.1382; neighbours 4 B at 2.11–2.18 Å, 5 Ir at 2.84–2.86 Å, 1 Os at 2.84 Å, 3 Pr at 3.16–3.66 Å
Os ×4 at 0.3555 0.6090 0.8595; neighbours 5 B at 2.12–2.77 Å, 5 Os at 2.74–2.78 Å, 1 Ir at 2.84 Å, 3 Pr at 3.19–3.73 Å
Volume 114.1 Å³ per formula unit, formation energy -94 kcal/mol
Same arrangement of atoms: LaOs2Ir2B4, CeOs2Ir2B4

Crystal structure (±0.05 eV/atom)

### PrIr2B2
Space group I4_1/amd (No. 141), 40 atoms in the conventional cell, origin choice 2
Cell: a = 6.478 Å, c = 13.930 Å
Pr ×8 at 0.0000 0.5000 0.5000; neighbours 4 B at 2.85 Å, 8 Ir at 3.04–3.50 Å, 6 Pr at 3.24–4.17 Å
B ×16 at 0.6397 0.7500 0.4823; neighbours 1 B at 1.81 Å, 5 Ir at 2.16–2.33 Å, 2 Pr at 2.85 Å
Ir ×16 at 0.5000 0.0378 0.4065; neighbours 5 B at 2.16–2.33 Å, 4 Ir at 2.65–2.78 Å, 4 Pr at 3.04–3.50 Å
Volume 73.1 Å³ per formula unit, formation energy -0.328 eV/atom